## Crystal structure (computed, machine-learned potential, ±5 kJ/mol per atom)

### MnFe2N2
Space group P-3m1 (No. 164), 5 atoms in the conventional cell
Cell: a = 2.851 Å, c = 6.821 Å
Mn ×1; neighbours 6 N at 2.02 Å
Fe ×2; neighbours 3 N at 2.04 Å, 3 Fe at 2.65 Å
N ×2; neighbours 3 Mn at 2.02 Å, 3 Fe at 2.04 Å
Volume 48.0 Å³ per formula unit, formation energy -19 kJ/mol